Crystal structures (computed, from a machine-learned potential, ±3 kJ/mol per atom)

### Na5Ca4PS5O24
Space group P1 (No. 1), 117 atoms in the conventional cell
Cell: a = 9.081 Å, b = 9.121 Å, c = 22.128 Å, α = 90.03 °, β = 90.10 °, γ = 119.67 °
Na: neighbours 5 to 9 O at 2.15–3.05 Å
Ca: neighbours 6 to 8 O at 2.21–3.08 Å
P: neighbours 4 O at 1.53–1.55 Å
S: neighbours 4 O at 1.45–1.50 Å
O: neighbours 0 to 1 P at 1.53–1.55 Å, 1 to 2 Ca at 2.21–3.08 Å, 0 to 3 Na at 2.15–3.05 Å, 0 to 1 S at 1.45–1.50 Å
Volume 530.8 Å³ per formula unit, formation energy -9067 kJ/mol

### Ag4SiO4
Space group P4_2/n (No. 86), 18 atoms in the conventional cell, origin choice 2
Cell: a = 7.317 Å, c = 4.878 Å
Si ×2 at 0.2500 0.2500 0.2500; neighbours 4 O at 1.63 Å
Ag ×8 at 0.5650 0.1362 0.7110; neighbours 3 O at 2.10–2.56 Å
O ×8 at 0.8096 0.5763 0.9405; neighbours 1 Si at 1.63 Å, 3 Ag at 2.10–2.56 Å
Volume 130.6 Å³ per formula unit, formation energy -999 kJ/mol